## Relaxed crystal structure (calculated, machine-learned potential, ±0.03 eV per atom)

### Li5Co2MnO8
Space group P1 (No. 1), 16 atoms in the conventional cell
Cell: a = 4.842 Å, b = 4.947 Å, c = 5.632 Å, α = 73.14 °, β = 89.82 °, γ = 80.81 °
Li ×1 at 0.7578 0.5145 0.6183
Li ×1 at 0.2309 0.4907 0.3829
Li ×1 at 0.7563 0.4987 0.1311
Li ×1 at 0.2502 0.5007 0.8677
Li ×1 at 0.0072 0.9935 0.5005
Mn ×1 at 0.9998 0.0018 0.0025
Co ×1 at 0.5042 0.0024 0.7421
Co ×1 at 0.4996 0.0000 0.2534
O ×1 at 0.6015 0.2193 0.4473
O ×1 at 0.1336 0.2270 0.1790
O ×1 at 0.6355 0.2233 0.9436
O ×1 at 0.1374 0.2249 0.7059
O ×1 at 0.8570 0.7766 0.8210
O ×1 at 0.3941 0.7729 0.5585
O ×1 at 0.8663 0.7706 0.2944
O ×1 at 0.3686 0.7829 0.0517
Volume 127.3 Å³ per formula unit, formation energy −30.34 eV per formula unit


## Relaxed crystal structures

### Mg6AlBO8
Space group Amm2 (No. 38), 32 atoms in the conventional cell
Cell: a = 8.550 Å, b = 5.949 Å, c = 5.783 Å
Mg ×2 at 0.0000 0.0000 0.4943; neighbours 6 O at 2.07–2.17 Å
Mg ×2 at 0.5000 0.0000 0.4673; neighbours 6 O at 2.00–2.42 Å
Mg ×8 at 0.2609 0.2524 0.7392; neighbours 6 O at 2.07–2.23 Å
Al ×2 at 0.0000 0.0000 0.0015; neighbours 6 O at 1.78–2.16 Å
B ×2 at 0.5000 0.0000 0.9859; neighbours 2 O at 1.41 Å
O ×4 at 0.2075 0.0000 0.9850; neighbours 1 Al at 1.78 Å, 4 Mg at 2.12 Å
O ×4 at 0.2542 0.0000 0.4917; neighbours 6 Mg at 2.07–2.17 Å
O ×4 at 0.0000 0.2566 0.7365; neighbours 2 Al at 1.99–2.16 Å, 4 Mg at 2.07–2.23 Å
O ×4 at 0.5000 0.6885 0.3372; neighbours 1 B at 1.41 Å, 4 Mg at 2.00–2.42 Å
Volume 147.1 Å³ per formula unit, formation energy -44.57 eV per formula unit

### KCu4La7O16
Space group I4mm (No. 107), 56 atoms in the conventional cell
Cell: a = 5.314 Å, c = 26.179 Å
K ×2 at 0.5000 0.5000 0.3026; neighbours 9 O at 2.66–2.79 Å
La ×2 at 0.0000 0.0000 0.4453; neighbours 9 O at 2.51–2.72 Å
La ×2 at 0.5000 0.5000 0.4424; neighbours 9 O at 2.40–2.74 Å
La ×4 at 0.0000 0.5000 0.0561; neighbours 9 O at 2.31–2.72 Å
La ×2 at 0.0000 0.0000 0.3049; neighbours 9 O at 2.35–2.72 Å
La ×4 at 0.5000 0.0000 0.1968; neighbours 9 O at 2.24–2.70 Å
Cu ×4 at 0.0000 0.5000 0.3713; neighbours 5 O at 1.89–2.33 Å
Cu ×2 at 0.0000 0.0000 0.1245; neighbours 6 O at 1.85–2.37 Å
Cu ×2 at 0.5000 0.5000 0.1251; neighbours 6 O at 1.91–2.18 Å
O ×8 at 0.2426 0.2426 0.3794; neighbours 2 Cu at 1.89 Å, 3 La at 2.51–2.67 Å, 1 K at 2.79 Å
O ×8 at 0.7537 0.2463 0.1241; neighbours 2 Cu at 1.85–1.91 Å, 4 La at 2.59–2.67 Å
O ×2 at 0.0000 0.0000 0.0342; neighbours 1 Cu at 2.37 Å, 5 La at 2.40–2.72 Å
O ×2 at 0.5000 0.5000 0.0419; neighbours 1 Cu at 2.18 Å, 5 La at 2.53–2.68 Å
O ×4 at 0.0000 0.5000 0.4679; neighbours 5 La at 2.31–2.74 Å
O ×2 at 0.0000 0.0000 0.2150; neighbours 5 La at 2.35–2.70 Å, 1 Cu at 2.37 Å
O ×2 at 0.5000 0.5000 0.2008; neighbours 1 Cu at 1.98 Å, 4 La at 2.66 Å, 1 K at 2.66 Å
O ×4 at 0.0000 0.5000 0.2825; neighbours 3 La at 2.24–2.72 Å, 1 Cu at 2.33 Å, 2 K at 2.71 Å
Volume 369.6 Å³ per formula unit, formation energy -74.19 eV per formula unit